CsMnQ in P4/nmm (No. 129): Q = As, Sb and Bi (calculated, ±5 kJ/mol per atom)

compound,a (Å),c (Å),volume per formula unit (Å³),energy of formation (kJ/mol)
CsMnAs,4.470,8.553,85.5,-177
CsMnSb,4.780,8.776,100.2,-148
CsMnBi,4.872,8.870,105.3,-107

XMo3S3 in P6_3/m (No. 176): X = K, Rb and Cs (±0.7 kcal/mol per atom)

compound: KMo3S3, RbMo3S3, CsMo3S3
a (Å): 8.671, 8.896, 9.192
c (Å): 4.406, 4.409, 4.410
volume per formula unit (Å³): 143.4, 151.1, 161.3
formation energy (kcal/mol): -142, -144, -148

XMo3Te3 in P6_3/m (No. 176): X = K, Rb and Cs (±0.03 eV/atom)

KMo3Te3: a 9.551 Å; c 4.582 Å; volume per formula unit 181.0 Å³; energy of formation -0.548 eV/atom. RbMo3Te3: a 9.759 Å; c 4.581 Å; volume per formula unit 188.9 Å³; energy of formation -0.560 eV/atom. CsMo3Te3: a 10.034 Å; c 4.576 Å; volume per formula unit 199.5 Å³; energy of formation -0.586 eV/atom.

TMo9S9 in P6_3/m (No. 176): T = K, Rb and Cs (±0.7 kcal/mol per atom)

compound  a (Å)  c (Å)   T–S distance (Å)  formation energy from the elements (kcal/mol)
KMo9S9    8.473  13.103  3.24              −290
RbMo9S9   8.699  13.097  3.33              −290
CsMo9S9   9.005  13.092  3.42              −292

RNdTe2 in R-3m (No. 166): R = K, Rb and Cs

compound  a (Å)  c (Å)   volume per formula unit (Å³)  R–Te distance (Å)  energy of formation (kcal/mol)
KNdTe2    4.545  24.256  144.7                         3.49               -151
RbNdTe2   4.570  25.190  151.8                         3.61               -151
CsNdTe2   4.590  26.348  160.3                         3.76               -153

CsNiL3 in P6_3/mmc (No. 194): L = F, Cl and Br (±0.03 eV per atom)

compound  a (Å)  c (Å)  L–Ni distance (Å)  energy of formation (eV per formula unit)
CsNiF3    6.173  5.200  2.00               −13.00
CsNiCl3   7.084  5.883  2.40               −8.25
CsNiBr3   7.409  6.184  2.55               −6.52